Crystal structures of CrSi2O6 (calculated, ±1.4 kcal/mol)

a) P-1, 99.2 Å³ per formula unit, energy above the lowest 0.0 kcal/mol
   Cr: 6 O at 1.76–2.07 Å
   Si: 4 O at 1.59–1.67 Å
   O: 1 to 2 Si at 1.59–1.67 Å, 0 to 2 Cr at 1.76–2.07 Å

b) Pbca, 117.9 Å³ per formula unit, energy above the lowest 11.9 kcal/mol
   Cr: 4 O at 1.75 Å
   Si: 4 O at 1.61–1.63 Å
   O: 1 to 2 Si at 1.61–1.63 Å, 0 to 1 Cr at 1.75 Å

* * *

Crystal structures of CrSi4O10 (±10 kJ/mol)

A) P-1, 226.8 Å³ per formula unit, energy above the lowest 0.0 kJ/mol
   Cr: 5 O at 1.75–2.11 Å
   Si: 4 O at 1.60–1.66 Å
   O: 1 to 2 Si at 1.60–1.66 Å, 0 to 2 Cr at 1.75–2.11 Å

B) P2_1/c, 169.9 Å³ per formula unit, energy above the lowest 84.3 kJ/mol
   Cr: 6 O at 1.80–2.27 Å
   Si: 4 O at 1.59–1.66 Å
   O: 1 to 2 Si at 1.59–1.66 Å, 0 to 2 Cr at 1.80–2.27 Å

* * *

Crystal structures of Li2CrSiO4 (±5 kJ/mol)

a) Pc, 83.6 Å³ per formula unit, relative energy 36.3 kJ/mol; a = 4.875 Å, b = 5.598 Å, c = 7.721 Å, β = 127.5 °
   Li: 4 O at 1.86–2.09 Å
   Cr: 4 O at 2.00–2.11 Å
   Si: 4 O at 1.62–1.66 Å
   O: 1 Si at 1.62–1.66 Å, 2 Li at 1.86–2.09 Å, 1 Cr at 2.00–2.11 Å

b) P3_121, 83.0 Å³ per formula unit, relative energy 0.0 kJ/mol; a = 5.002 Å, c = 11.486 Å
   Li: 4 O at 1.92–2.03 Å
   Cr: 4 O at 2.01–2.05 Å
   Si: 4 O at 1.63 Å
   O: 1 Si at 1.63 Å, 2 Li at 1.92–2.03 Å, 1 Cr at 2.01–2.05 Å

c) P2_1/c, 85.1 Å³ per formula unit, relative energy 25.8 kJ/mol; a = 5.160 Å, b = 11.084 Å, c = 7.664 Å, β = 129.0 °
   Li: 4 O at 1.90–2.04 Å
   Cr: 4 O at 1.99–2.07 Å
   Si: 4 O at 1.62–1.65 Å
   O: 1 Si at 1.62–1.65 Å, 2 Li at 1.90–2.04 Å, 1 Cr at 1.99–2.07 Å

d) Pca2_1, 83.7 Å³ per formula unit, relative energy 53.2 kJ/mol; a = 10.461 Å, b = 5.031 Å, c = 12.729 Å
   Li: 4 to 5 O at 1.87–2.48 Å
   Cr: 4 to 5 O at 1.99–2.28 Å
   Si: 4 O at 1.60–1.67 Å
   O: 1 Si at 1.60–1.67 Å, 1 to 3 Li at 1.87–2.48 Å, 1 to 2 Cr at 1.99–2.28 Å